Crystal structures (calculated, from a machine-learned potential, ±0.03 eV per atom)

Ce2Si2O7
Space group P4_1 (No. 76), 88 atoms in the conventional cell
Cell: a = 6.754 Å, c = 24.562 Å
Ce ×4 at 0.2642 0.3824 0.8909
Ce ×4 at 0.3322 0.0180 0.3987
Ce ×4 at 0.2551 0.8023 0.9994
Ce ×4 at 0.4220 0.1692 0.7506
Si ×4 at 0.0936 0.1983 0.1141
Si ×4 at 0.7558 0.8802 0.0237
Si ×4 at 0.6532 0.7332 0.5164
Si ×4 at 0.2052 0.5013 0.3717
O ×4 at 0.6910 0.2931 0.5925
O ×4 at 0.3477 0.4630 0.7984
O ×4 at 0.3897 0.1193 0.9656
O ×4 at 0.3811 0.2547 0.4834
O ×4 at 0.7867 0.8725 0.5581
O ×4 at 0.0197 0.0223 0.8919
O ×4 at 0.9563 0.5501 0.9179
O ×4 at 0.8268 0.0726 0.9911
O ×4 at 0.9371 0.7392 0.0431
O ×4 at 0.9374 0.3812 0.8268
O ×4 at 0.6483 0.6340 0.1493
O ×4 at 0.7871 0.5557 0.4917
O ×4 at 0.2485 0.3173 0.1527
O ×4 at 0.3621 0.0722 0.8450
Volume 140.1 Å³ per formula unit, formation energy -39.55 eV per formula unit
Same arrangement of atoms: Pr2Si2O7

Lu2W3O12
Space group C2/c (No. 15), 68 atoms in the conventional cell
Cell: a = 7.481 Å, b = 11.113 Å, c = 11.110 Å, β = 109.15 °
Lu ×8 at 0.3329 0.3769 0.9084
W ×8 at 0.1479 0.3906 0.5541
W ×4 at 0.0000 0.1313 0.7500
O ×8 at 0.2233 0.3138 0.7040
O ×8 at 0.3274 0.5385 0.7782
O ×8 at 0.8690 0.2081 0.6037
O ×8 at 0.0513 0.7188 0.9385
O ×8 at 0.3701 0.4516 0.5421
O ×8 at 0.0638 0.4624 0.9211
Volume 218.1 Å³ per formula unit, formation energy -47.42 eV per formula unit

ZnTe
Space group F-43m (No. 216), 8 atoms in the conventional cell
Cell: a = 6.083 Å
Zn ×4 at 0.5000 0.0000 0.0000
Te ×4 at 0.7500 0.7500 0.2500
Volume 56.3 Å³ per formula unit, formation energy -1.21 eV per formula unit
Same arrangement of atoms: BAs, BSb, SiGe, CoN

CsNdNb2O7
Space group Pmc2_1 (No. 26), 22 atoms in the conventional cell
Cell: a = 11.119 Å, b = 5.418 Å, c = 5.453 Å
Cs ×2 at 0.5000 0.7340 0.7537
Nd ×2 at 0.0000 0.2504 0.2751
Nb ×4 at 0.2019 0.7488 0.2403
O ×4 at 0.8566 0.0333 0.0109
O ×2 at 0.0000 0.6744 0.2118
O ×4 at 0.6420 0.8014 0.2496
O ×4 at 0.8083 0.5562 0.9236
Volume 164.3 Å³ per formula unit, formation energy -34.13 eV per formula unit

Rb3RuF12
Space group P1 (No. 1), 16 atoms in the conventional cell
Cell: a = 4.923 Å, b = 8.033 Å, c = 8.195 Å, α = 114.60 °, β = 104.22 °, γ = 99.89 °
Rb ×1 at 0.1848 0.5371 0.4906
Rb ×1 at 0.6268 0.3906 0.9343
Rb ×1 at 0.6520 0.9947 0.4070
Ru ×1 at 0.8894 0.9904 0.9291
F ×1 at 0.9296 0.8032 0.7181
F ×1 at 0.6293 0.3725 0.5803
F ×1 at 0.2747 0.6189 0.0577
F ×1 at 0.8419 0.1835 0.1373
F ×1 at 0.9526 0.7229 0.2961
F ×1 at 0.1112 0.6092 0.8850
F ×1 at 0.5312 0.9702 0.7655
F ×1 at 0.2623 0.2167 0.5482
F ×1 at 0.2475 0.0146 0.0885
F ×1 at 0.6047 0.5898 0.3085
F ×1 at 0.0652 0.1821 0.8801
F ×1 at 0.6969 0.8039 0.9736
Volume 271.5 Å³ per formula unit, formation energy -27.88 eV per formula unit

Li3V4O3F9
Space group P1 (No. 1), 38 atoms in the conventional cell
Cell: a = 5.039 Å, b = 5.410 Å, c = 16.841 Å, α = 88.56 °, β = 82.25 °, γ = 62.45 °
Li ×1 at 0.9360 0.4484 0.6822
Li ×1 at 0.6715 0.6001 0.0517
Li ×1 at 0.3290 0.9063 0.4519
Li ×1 at 0.8006 0.1896 0.2017
Li ×1 at 0.6966 0.0824 0.5503
Li ×1 at 0.4252 0.1773 0.9293
V ×1 at 0.9728 0.9790 0.9976
V ×1 at 0.7376 0.6261 0.8722
V ×1 at 0.5363 0.7498 0.2480
V ×1 at 0.4970 0.2812 0.7537
V ×1 at 0.7688 0.0987 0.3663
V ×1 at 0.2488 0.8860 0.6204
V ×1 at 0.0409 0.4861 0.5046
V ×1 at 0.2155 0.3894 0.1293
O ×1 at 0.7753 0.7971 0.9692
O ×1 at 0.7089 0.9587 0.2788
O ×1 at 0.6797 0.4759 0.7828
O ×1 at 0.8091 0.5768 0.1525
O ×1 at 0.1729 0.7320 0.5332
O ×1 at 0.2771 0.1696 0.5598
F ×1 at 0.7184 0.9583 0.8149
F ×1 at 0.7485 0.7983 0.4398
F ×1 at 0.7046 0.3243 0.9431
F ×1 at 0.7043 0.6493 0.6004
F ×1 at 0.8435 0.2550 0.4667
F ×1 at 0.7971 0.1325 0.6521
F ×1 at 0.2944 0.8727 0.9076
F ×1 at 0.7839 0.4081 0.3047
F ×1 at 0.2166 0.5861 0.6923
F ×1 at 0.6811 0.1633 0.0965
F ×1 at 0.2184 0.8861 0.3483
F ×1 at 0.1849 0.4094 0.8531
F ×1 at 0.3400 0.5169 0.2194
F ×1 at 0.3423 0.3176 0.4072
F ×1 at 0.2865 0.0749 0.7165
F ×1 at 0.2603 0.6770 0.0617
F ×1 at 0.2414 0.0575 0.1845
F ×1 at 0.1558 0.2297 0.0281
Volume 201.5 Å³ per formula unit, formation energy -55.92 eV per formula unit